Polymorphs of NaYbO2 (computed, from a machine-learned potential, ±3 kJ/mol)

a) R-3m, 52.7 Å³ per formula unit, energy above the lowest 0.0 kJ/mol
   Na: 6 O at 2.49 Å
   Yb: 6 O at 2.24 Å
   O: 3 Yb at 2.24 Å, 3 Na at 2.49 Å
b) I4_1/amd, 51.3 Å³ per formula unit, energy above the lowest 3.0 kJ/mol
   Na: 6 O at 2.28–2.77 Å
   Yb: 6 O at 2.23–2.28 Å
   O: 3 Yb at 2.23–2.28 Å, 3 Na at 2.28–2.77 Å

* * *

Polymorphs of NaZnAsO4 (±7 meV/atom)

1) P2_1/c, 94.7 Å³ per formula unit, energy above the lowest 0 meV/atom; a = 8.918 Å, b = 8.149 Å, c = 17.986 Å, β = 119.6 °
   Na: 6 O at 2.32–3.01 Å
   Zn: 4 O at 1.94–1.97 Å
   As: 4 O at 1.68 Å
   O: 1 As at 1.68 Å, 1 Zn at 1.94–1.97 Å, 1 to 2 Na at 2.32–3.01 Å

2) P6_3, 94.8 Å³ per formula unit, energy above the lowest 4 meV/atom; a = 8.961 Å, c = 8.177 Å
   Na: 6 O at 2.30–2.98 Å
   Zn: 4 O at 1.95–1.96 Å
   As: 4 O at 1.68 Å
   O: 1 As at 1.68 Å, 1 Zn at 1.95–1.96 Å, 1 to 2 Na at 2.30–2.98 Å